## Crystal structures (calculated, ±3 kJ/mol per atom)

CrO3
Space group Amm2 (No. 38), 8 atoms in the conventional cell
Cell: a = 3.042 Å, b = 8.807 Å, c = 4.294 Å
Cr ×2 at 0.0000 0.5000 0.3665; neighbours 4 O at 1.58–1.77 Å
O ×2 at 0.5000 0.5000 0.5779; neighbours 2 Cr at 1.77 Å
O ×4 at 0.0000 0.3571 0.1444; neighbours 1 Cr at 1.58 Å
Volume 57.5 Å³ per formula unit, formation energy -568 kJ/mol

---

Cr2O3
Space group R-3c (No. 167), 30 atoms in the conventional cell
Cell: a = 4.955 Å, c = 13.525 Å
Cr ×12 at 0.6667 0.3333 0.1812; neighbours 6 O at 1.96–2.01 Å
O ×18 at 0.9714 0.6380 0.0833; neighbours 4 Cr at 1.96–2.01 Å
Volume 47.9 Å³ per formula unit, formation energy -1133 kJ/mol

---

Cr8O21
Space group P-1 (No. 2), 29 atoms in the conventional cell
Cell: a = 5.441 Å, b = 6.519 Å, c = 11.838 Å, α = 75.79 °, β = 89.34 °, γ = 78.24 °
Cr ×2 at 0.2708 0.7389 0.4743; neighbours 4 O at 1.58–1.75 Å
Cr ×2 at 0.1563 0.8526 0.9355; neighbours 6 O at 1.93–1.96 Å
Cr ×2 at 0.3393 0.1381 0.2540; neighbours 4 O at 1.58–1.76 Å
Cr ×2 at 0.7007 0.6681 0.1068; neighbours 4 O at 1.57–1.77 Å
O ×2 at 0.0893 0.1573 0.9416; neighbours 3 Cr at 1.77–1.96 Å
O ×2 at 0.2971 0.3935 0.7560; neighbours 1 Cr at 1.57 Å
O ×2 at 0.6128 0.0396 0.6058; neighbours 2 Cr at 1.75 Å
O ×2 at 0.2143 0.5459 0.9462; neighbours 2 Cr at 1.65–1.93 Å
O ×2 at 0.9657 0.2851 0.5937; neighbours 1 Cr at 1.58 Å
O ×2 at 0.6018 0.0994 0.1835; neighbours 2 Cr at 1.65–1.93 Å
O ×2 at 0.1110 0.0868 0.1830; neighbours 2 Cr at 1.64–1.94 Å
O ×2 at 0.8188 0.2095 0.4061; neighbours 1 Cr at 1.58 Å
O ×2 at 0.2707 0.3800 0.2637; neighbours 1 Cr at 1.58 Å
O ×1 at 0.5000 0.5000 0.5000; neighbours 2 Cr at 1.75 Å
O ×2 at 0.5847 0.2029 0.9430; neighbours 2 Cr at 1.65–1.94 Å
Volume 398.1 Å³ per formula unit, formation energy -4706 kJ/mol

---

Cr2O3
Space group P1 (No. 1), 80 atoms in the conventional cell
Cell: a = 8.122 Å, b = 10.068 Å, c = 10.083 Å, α = 94.89 °, β = 96.56 °, γ = 90.60 °
Cr: neighbours 4 to 6 O at 1.83–2.47 Å, 0 to 2 Cr at 2.57–2.61 Å
O: neighbours 3 to 5 Cr at 1.83–2.47 Å
Volume 51.0 Å³ per formula unit, formation energy -985 kJ/mol

---

Cr3O4
Space group C2/c (No. 15), 28 atoms in the conventional cell
Cell: a = 8.153 Å, b = 8.010 Å, c = 6.023 Å, β = 132.38 °
Cr ×4 at 0.0000 0.0000 0.0000; neighbours 6 O at 2.03–2.43 Å
Cr ×4 at 0.2500 0.2500 0.5000; neighbours 6 O at 1.96–2.00 Å
Cr ×4 at 0.0000 0.5000 0.0000; neighbours 6 O at 2.01–2.03 Å
O ×8 at 0.4853 0.7514 0.4499; neighbours 4 Cr at 1.97–2.03 Å
O ×8 at 0.7239 0.9938 0.4528; neighbours 5 Cr at 1.96–2.43 Å
Volume 72.6 Å³ per formula unit, formation energy -1419 kJ/mol

---

Cr2O3
Space group P1 (No. 1), 80 atoms in the conventional cell
Cell: a = 9.631 Å, b = 9.678 Å, c = 9.745 Å, α = 88.36 °, β = 85.47 °, γ = 82.11 °
Cr: neighbours 4 to 6 O at 1.71–2.33 Å, 0 to 2 Cr at 2.49–2.60 Å
O: neighbours 2 to 5 Cr at 1.71–2.33 Å
Volume 56.0 Å³ per formula unit, formation energy -937 kJ/mol